Crystal structures (computed, ±0.05 eV/atom)

### KC2
Space group C2/c (No. 15), 12 atoms in the conventional cell
Cell: a = 7.648 Å, b = 4.731 Å, c = 7.760 Å, β = 104.33 °
K ×4 at 0.5000 0.6640 0.7500
C ×8 at 0.2961 0.1479 0.5397
Volume 68.0 Å³ per formula unit, formation energy 1.195 eV/atom

### Li2SrNb2O7
Space group Fmm2 (No. 42), 48 atoms in the conventional cell
Cell: a = 5.596 Å, b = 17.798 Å, c = 5.601 Å
Sr ×4 at 0.0000 0.5000 0.5118
Li ×8 at 0.2500 0.2500 0.2471
Nb ×8 at 0.0000 0.3837 0.0160
O ×16 at 0.2489 0.1060 0.2457
O ×8 at 0.5000 0.2205 0.9944
O ×4 at 0.5000 0.0000 0.9902
Volume 139.4 Å³ per formula unit, formation energy -2.928 eV/atom

### Cs2TlCuBr6
Space group Fm-3m (No. 225), 40 atoms in the conventional cell
Cell: a = 10.725 Å
Cs ×8 at 0.7500 0.7500 0.2500
Tl ×4 at 0.0000 0.5000 0.0000
Cu ×4 at 0.0000 0.5000 0.5000
Br ×24 at 0.7567 0.5000 0.5000
Volume 308.4 Å³ per formula unit, formation energy -1.193 eV/atom